## Crystal structure (calculated, machine-learned potential, ±0.05 eV per atom)

### C5H15NSi2
Space group P2_1/c (No. 14), 92 atoms in the conventional cell
Cell: a = 6.482 Å, b = 12.951 Å, c = 11.222 Å, β = 110.02 °
Si ×4 at 0.7182 0.9982 0.7322; neighbours 1 N at 1.72 Å, 3 C at 1.87 Å
Si ×4 at 0.9465 0.0907 0.0082; neighbours 2 N at 1.74 Å, 2 C at 1.86 Å, 1 Si at 2.48 Å
H ×4 at 0.9532 0.2484 0.3910; neighbours 1 C at 1.09 Å
H ×4 at 0.7954 0.6833 0.5720; neighbours 1 C at 1.09 Å
H ×4 at 0.4224 0.6768 0.7716; neighbours 1 C at 1.09 Å
H ×4 at 0.5330 0.3545 0.7693; neighbours 1 C at 1.09 Å
H ×4 at 0.1474 0.2430 0.5455; neighbours 1 C at 1.09 Å
H ×4 at 0.8066 0.4714 0.0352; neighbours 1 C at 1.09 Å
H ×4 at 0.6017 0.8970 0.3957; neighbours 1 C at 1.09 Å
H ×4 at 0.3651 0.5704 0.4127; neighbours 1 C at 1.09 Å
H ×4 at 0.2931 0.3075 0.7913; neighbours 1 C at 1.09 Å
H ×4 at 0.2035 0.8199 0.8458; neighbours 1 C at 1.09 Å
H ×4 at 0.3908 0.6853 0.5022; neighbours 1 C at 1.09 Å
H ×4 at 0.0297 0.9714 0.6545; neighbours 1 C at 1.09 Å
H ×4 at 0.5000 0.8656 0.5811; neighbours 1 C at 1.09 Å
H ×4 at 0.9742 0.1040 0.6625; neighbours 1 C at 1.09 Å
H ×4 at 0.6012 0.5867 0.7397; neighbours 1 C at 1.09 Å
C ×4 at 0.4962 0.8995 0.2962; neighbours 3 H at 1.09 Å, 1 Si at 1.87 Å
C ×4 at 0.8978 0.0282 0.6370; neighbours 3 H at 1.09 Å, 1 Si at 1.87 Å
C ×4 at 0.5857 0.6304 0.1834; neighbours 3 H at 1.09 Å, 1 Si at 1.87 Å
C ×4 at 0.7257 0.3649 0.5671; neighbours 3 H at 1.09 Å, 1 Si at 1.86 Å
C ×4 at 0.9250 0.7062 0.5360; neighbours 3 H at 1.09 Å, 1 Si at 1.86 Å
N ×4 at 0.8693 0.5041 0.3913; neighbours 3 Si at 1.72–1.74 Å
Volume 221.3 Å³ per formula unit, formation energy -6.79 eV per formula unit

---

## Crystal structures (±0.07 eV/atom)

### YbH3CN3
Space group P6_3/m (No. 176), 16 atoms in the conventional cell
Cell: a = 5.258 Å, c = 6.678 Å
Yb ×2 at 0.0000 0.0000 0.0000; neighbours 6 N at 2.53 Å
H ×6 at 0.5681 0.4836 0.2500; neighbours 1 N at 1.02 Å
C ×2 at 0.3333 0.6667 0.2500; neighbours 3 N at 1.36 Å
N ×6 at 0.6032 0.6922 0.2500; neighbours 1 H at 1.02 Å, 1 C at 1.36 Å, 2 Yb at 2.53 Å
Volume 79.9 Å³ per formula unit, formation energy -0.513 eV/atom

### Na2NpH2C3O9
Space group P-1 (No. 2), 34 atoms in the conventional cell
Cell: a = 6.658 Å, b = 8.299 Å, c = 8.541 Å, α = 77.86 °, β = 72.30 °, γ = 69.88 °
Na ×2 at 0.5042 0.6119 0.7871; neighbours 6 O at 2.32–2.71 Å
Na ×2 at 0.3705 0.0376 0.8250; neighbours 6 O at 2.25–2.63 Å
Np ×2 at 0.9621 0.8361 0.7256; neighbours 7 O at 1.83–2.52 Å
H ×2 at 0.7147 0.6446 0.3882; neighbours 1 O at 0.97 Å
H ×2 at 0.6716 0.7865 0.4960; neighbours 1 O at 0.97 Å
C ×2 at 0.2994 0.7756 0.1556; neighbours 2 O at 1.23–1.27 Å, 1 C at 1.55 Å
C ×2 at 0.7867 0.2683 0.6557; neighbours 2 O at 1.23–1.28 Å, 1 C at 1.55 Å
C ×2 at 0.0858 0.4439 0.9334; neighbours 2 O at 1.25 Å, 1 C at 1.55 Å
O ×2 at 0.8918 0.1357 0.5773; neighbours 1 C at 1.28 Å, 2 Np at 2.46–2.50 Å
O ×2 at 0.2904 0.1904 0.2989; neighbours 1 Np at 1.85 Å, 2 Na at 2.35–2.50 Å
O ×2 at 0.7514 0.4194 0.5940; neighbours 1 C at 1.23 Å, 1 Na at 2.37 Å
O ×2 at 0.7915 0.1365 0.2452; neighbours 1 Np at 1.83 Å, 2 Na at 2.33–2.36 Å
O ×2 at 0.3777 0.6574 0.0679; neighbours 1 C at 1.23 Å, 2 Na at 2.32–2.35 Å
O ×2 at 0.8500 0.7152 0.0239; neighbours 1 C at 1.25 Å, 1 Na at 2.43 Å, 1 Np at 2.52 Å
O ×2 at 0.2844 0.9344 0.1065; neighbours 1 C at 1.27 Å, 2 Na at 2.34–2.63 Å, 1 Np at 2.44 Å
O ×2 at 0.8532 0.4773 0.2064; neighbours 1 C at 1.26 Å, 1 Np at 2.49 Å, 1 Na at 2.71 Å
O ×2 at 0.3603 0.2346 0.5996; neighbours 2 H at 0.97 Å, 1 Na at 2.25 Å
Volume 209.6 Å³ per formula unit, formation energy -1.873 eV/atom

### NaHCO2
Space group C2/c (No. 15), 20 atoms in the conventional cell
Cell: a = 6.173 Å, b = 6.762 Å, c = 6.035 Å, β = 116.96 °
Na ×4 at 0.5000 0.3630 0.2500; neighbours 6 O at 2.36–2.46 Å
H ×4 at 0.5000 0.9360 0.2500; neighbours 1 C at 1.10 Å
C ×4 at 0.5000 0.7734 0.2500; neighbours 1 H at 1.10 Å, 2 O at 1.26 Å
O ×8 at 0.6462 0.6875 0.1898; neighbours 1 C at 1.26 Å, 3 Na at 2.36–2.46 Å
Volume 56.1 Å³ per formula unit, formation energy -1.422 eV/atom

### Na2H20CO13
Space group Cc (No. 9), 144 atoms in the conventional cell
Cell: a = 12.616 Å, b = 8.685 Å, c = 12.547 Å, β = 115.16 °
Na ×4 at 0.1337 0.9631 0.6284; neighbours 6 O at 2.38–2.44 Å
Na ×4 at 0.3683 0.5348 0.3751; neighbours 6 O at 2.38–2.46 Å
H ×4 at 0.3142 0.7493 0.1824; neighbours 1 O at 0.98 Å
H ×4 at 0.2298 0.6116 0.1304; neighbours 1 O at 0.97 Å
H ×4 at 0.2675 0.8850 0.8770; neighbours 1 O at 0.98 Å
H ×4 at 0.1846 0.7480 0.8130; neighbours 1 O at 0.98 Å
H ×4 at 0.9234 0.7672 0.5241; neighbours 1 O at 0.97 Å
H ×4 at 0.8959 0.8862 0.5983; neighbours 1 O at 0.98 Å
H ×4 at 0.6036 0.6277 0.4044; neighbours 1 O at 0.98 Å
H ×4 at 0.5726 0.7361 0.4844; neighbours 1 O at 0.97 Å
H ×4 at 0.1127 0.4809 0.3425; neighbours 1 O at 0.98 Å
H ×4 at 0.1212 0.4864 0.2225; neighbours 1 O at 0.97 Å
H ×4 at 0.3633 0.0394 0.6173; neighbours 1 O at 0.98 Å
H ×4 at 0.3904 0.0207 0.7506; neighbours 1 O at 0.98 Å
H ×4 at 0.5663 0.7763 0.6599; neighbours 1 O at 0.97 Å
H ×4 at 0.5214 0.6750 0.7345; neighbours 1 O at 0.98 Å
H ×4 at 0.9388 0.7147 0.3267; neighbours 1 O at 0.98 Å
H ×4 at 0.8405 0.7937 0.2181; neighbours 1 O at 0.98 Å
H ×4 at 0.3181 0.8653 0.4392; neighbours 1 O at 0.97 Å
H ×4 at 0.2125 0.7825 0.3409; neighbours 1 O at 0.98 Å
H ×4 at 0.1683 0.6267 0.5762; neighbours 1 O at 0.97 Å
H ×4 at 0.2306 0.7335 0.5221; neighbours 1 O at 0.98 Å
C ×4 at 0.9921 0.5064 0.4827; neighbours 3 O at 1.28–1.29 Å
O ×4 at 0.3109 0.6365 0.1806; neighbours 2 H at 0.97 Å, 1 Na at 2.40 Å
O ×4 at 0.1877 0.8602 0.8209; neighbours 2 H at 0.98 Å, 1 Na at 2.39 Å
O ×4 at 0.9355 0.8748 0.5467; neighbours 2 H at 0.97 Å, 2 Na at 2.39 Å
O ×4 at 0.5636 0.6311 0.4563; neighbours 2 H at 0.97 Å, 2 Na at 2.38–2.44 Å
O ×4 at 0.1631 0.4527 0.3039; neighbours 2 H at 0.97 Å, 1 Na at 2.46 Å
O ×4 at 0.3296 0.0516 0.6741; neighbours 2 H at 0.98 Å, 1 Na at 2.41 Å
O ×4 at 0.5846 0.6849 0.7091; neighbours 2 H at 0.97 Å, 1 Na at 2.38 Å
O ×4 at 0.9133 0.8141 0.2877; neighbours 2 H at 0.98 Å, 1 Na at 2.39 Å
O ×4 at 0.2814 0.7650 0.4153; neighbours 2 H at 0.97 Å, 1 Na at 2.43 Å
O ×4 at 0.2081 0.7247 0.5877; neighbours 2 H at 0.97 Å, 1 Na at 2.42 Å
O ×4 at 0.3986 0.0461 0.4932; neighbours 1 C at 1.29 Å
O ×4 at 0.0022 0.5336 0.3874; neighbours 1 C at 1.28 Å
O ×4 at 0.5767 0.9403 0.5699; neighbours 1 C at 1.29 Å
Volume 311.1 Å³ per formula unit, formation energy -1.264 eV/atom